# Crystal structures (calculated, ±0.7 kcal/mol per atom)

CsB5O8
Space group Pnma (No. 62), 56 atoms in the conventional cell
Cell: a = 7.790 Å, b = 9.584 Å, c = 8.322 Å
Cs ×4 at 0.0493 0.2500 0.7154; neighbours 16 O at 3.09–3.90 Å
B ×4 at 0.5892 0.7500 0.6136; neighbours 4 O at 1.44–1.50 Å
B ×8 at 0.7686 0.8627 0.8517; neighbours 4 O at 1.41–1.53 Å
B ×8 at 0.7539 0.9709 0.5859; neighbours 3 O at 1.35 Å
O ×4 at 0.8513 0.2500 0.2844; neighbours 3 B at 1.50–1.53 Å, 1 Cs at 3.90 Å
O ×8 at 0.8203 0.9637 0.7381; neighbours 2 B at 1.37–1.41 Å, 2 Cs at 3.28–3.48 Å
O ×8 at 0.6449 0.8727 0.5285; neighbours 2 B at 1.35–1.44 Å, 2 Cs at 3.23–3.34 Å
O ×4 at 0.6003 0.2500 0.3901; neighbours 3 B at 1.48–1.52 Å, 1 Cs at 3.31 Å
O ×8 at 0.8022 0.0837 0.4971; neighbours 2 B at 1.36–1.43 Å, 3 Cs at 3.09–3.83 Å
Volume 155.3 Å³ per formula unit, formation energy -878 kcal/mol

---

Cs2B18O27
Space group C222_1 (No. 20), 188 atoms in the conventional cell
Cell: a = 11.985 Å, b = 12.784 Å, c = 15.028 Å
Cs ×8 at 0.2511 0.2390 0.3805; neighbours 12 O at 3.06–4.00 Å
B ×8 at 0.9645 0.6267 0.2003; neighbours 2 O at 1.37–1.38 Å, 1 B at 1.72 Å
B ×8 at 0.5934 0.9361 0.0642; neighbours 3 O at 1.35–1.37 Å
B ×8 at 0.9182 0.7324 0.0746; neighbours 3 O at 1.34–1.38 Å
B ×8 at 0.7148 0.9001 0.1843; neighbours 3 O at 1.33–1.38 Å
B ×8 at 0.9367 0.7173 0.6506; neighbours 3 O at 1.32–1.39 Å
B ×8 at 0.6865 0.9247 0.6037; neighbours 3 O at 1.32–1.41 Å
B ×4 at 0.0000 0.8619 0.7500; neighbours 4 O at 1.46 Å
B ×4 at 0.8302 0.0000 0.5000; neighbours 4 O at 1.47 Å
B ×8 at 0.9019 0.9715 0.2411; neighbours 3 O at 1.33–1.38 Å
B ×8 at 0.9895 0.9087 0.0136; neighbours 3 O at 1.34–1.38 Å
O ×8 at 0.8489 0.6864 0.7039; neighbours 2 B at 1.37 Å, 1 Cs at 3.06 Å
O ×8 at 0.6706 0.8323 0.5571; neighbours 2 B at 1.37 Å, 1 Cs at 3.07 Å
O ×4 at 0.5533 0.0000 0.0000; neighbours 2 B at 1.35 Å
O ×8 at 0.9597 0.6570 0.5758; neighbours 2 B at 1.36–1.39 Å, 2 Cs at 3.79–4.00 Å
O ×8 at 0.6202 0.9408 0.6797; neighbours 2 B at 1.37–1.41 Å
O ×8 at 0.6808 0.9671 0.1172; neighbours 2 B at 1.37 Å, 1 Cs at 3.57 Å
O ×8 at 0.9921 0.7059 0.1413; neighbours 2 B at 1.38 Å, 1 Cs at 3.12 Å
O ×8 at 0.9219 0.8233 0.0297; neighbours 2 B at 1.34–1.38 Å, 1 Cs at 3.16 Å
O ×8 at 0.8098 0.9086 0.2300; neighbours 2 B at 1.33–1.38 Å, 1 Cs at 3.21 Å
O ×8 at 0.0014 0.7981 0.6691; neighbours 2 B at 1.32–1.46 Å, 1 Cs at 3.12 Å
O ×8 at 0.7601 0.9967 0.5801; neighbours 2 B at 1.32–1.47 Å, 1 Cs at 3.43 Å
O ×8 at 0.8990 0.9049 0.4899; neighbours 2 B at 1.34–1.48 Å, 1 Cs at 3.22 Å
O ×8 at 0.8976 0.9243 0.7552; neighbours 2 B at 1.33–1.47 Å, 1 Cs at 3.33 Å
O ×4 at 0.0000 0.9167 0.2500; neighbours 2 B at 1.38 Å
O ×4 at 0.9308 0.0000 0.0000; neighbours 2 B at 1.38 Å
Volume 575.6 Å³ per formula unit, formation energy -2859 kcal/mol

---

CsB3O5
Space group P2_12_12_1 (No. 19), 36 atoms in the conventional cell
Cell: a = 5.896 Å, b = 8.401 Å, c = 9.650 Å
Cs ×4 at 0.0049 0.7316 0.1296; neighbours 11 O at 3.00–3.94 Å
B ×4 at 0.4234 0.3530 0.1452; neighbours 4 O at 1.46 Å
B ×4 at 0.4677 0.5734 0.3050; neighbours 3 O at 1.35–1.39 Å
B ×4 at 0.2296 0.1253 0.0343; neighbours 3 O at 1.35–1.40 Å
O ×4 at 0.3244 0.4689 0.2409; neighbours 2 B at 1.37–1.46 Å, 2 Cs at 3.05–3.09 Å
O ×4 at 0.7615 0.7828 0.4360; neighbours 2 B at 1.35–1.47 Å, 1 Cs at 3.32 Å
O ×4 at 0.9531 0.7696 0.7235; neighbours 2 B at 1.35–1.47 Å, 3 Cs at 3.00–3.94 Å
O ×4 at 0.1309 0.9831 0.6035; neighbours 2 B at 1.39 Å, 3 Cs at 3.17–3.84 Å
O ×4 at 0.5825 0.4415 0.0562; neighbours 2 B at 1.35–1.47 Å, 2 Cs at 3.31–3.56 Å
Volume 119.5 Å³ per formula unit, formation energy -564 kcal/mol

---

CsB5O8
Space group Pbca (No. 61), 112 atoms in the conventional cell
Cell: a = 7.704 Å, b = 12.002 Å, c = 14.892 Å
Cs ×8 at 0.0449 0.7145 0.1227; neighbours 14 O at 3.02–3.86 Å
B ×8 at 0.9622 0.2294 0.1248; neighbours 4 O at 1.46 Å
B ×8 at 0.5223 0.4682 0.8395; neighbours 3 O at 1.34–1.39 Å
B ×8 at 0.4286 0.4045 0.2917; neighbours 3 O at 1.35–1.38 Å
B ×8 at 0.6088 0.4054 0.4198; neighbours 3 O at 1.34–1.38 Å
B ×8 at 0.6798 0.5726 0.0446; neighbours 3 O at 1.34–1.38 Å
O ×8 at 0.2116 0.0334 0.5222; neighbours 2 B at 1.38 Å, 3 Cs at 3.57–3.86 Å
O ×8 at 0.9459 0.6404 0.3261; neighbours 2 B at 1.34–1.48 Å, 2 Cs at 3.25–3.30 Å
O ×8 at 0.0923 0.0061 0.9048; neighbours 2 B at 1.38 Å, 1 Cs at 3.54 Å
O ×8 at 0.1628 0.8180 0.9383; neighbours 2 B at 1.34–1.46 Å, 2 Cs at 3.11–3.15 Å
O ×8 at 0.9734 0.5351 0.8526; neighbours 2 B at 1.38 Å, 1 Cs at 3.02 Å
O ×8 at 0.3942 0.0500 0.7095; neighbours 2 B at 1.37–1.38 Å, 1 Cs at 3.14 Å
O ×8 at 0.5887 0.2946 0.4270; neighbours 2 B at 1.34–1.47 Å, 2 Cs at 3.07–3.09 Å
O ×8 at 0.1263 0.8002 0.3094; neighbours 2 B at 1.35–1.46 Å, 2 Cs at 3.03–3.53 Å
Volume 172.1 Å³ per formula unit, formation energy -878 kcal/mol

---

CsB9O13
Space group P4_122 (No. 91), 92 atoms in the conventional cell
Cell: a = 8.902 Å, c = 14.207 Å
Cs ×4 at 0.5000 0.9793 0.0000; neighbours 16 O at 2.99–4.06 Å
B ×8 at 0.5061 0.6499 0.8164; neighbours 3 O at 1.36–1.37 Å
B ×8 at 0.5969 0.1657 0.7897; neighbours 3 O at 1.33–1.39 Å
B ×8 at 0.6703 0.7969 0.2715; neighbours 3 O at 1.31–1.40 Å
B ×4 at 0.8875 0.8875 0.3750; neighbours 4 O at 1.46 Å
B ×8 at 0.8573 0.0621 0.8002; neighbours 2 O at 1.33–1.42 Å, 1 B at 1.80 Å
O ×8 at 0.5486 0.8630 0.3164; neighbours 2 B at 1.37 Å, 1 Cs at 2.99 Å
O ×4 at 0.5306 0.5306 0.8750; neighbours 2 B at 1.37 Å
O ×8 at 0.6379 0.6892 0.2025; neighbours 2 B at 1.36–1.40 Å, 2 Cs at 3.86–4.06 Å
O ×8 at 0.6260 0.2762 0.7231; neighbours 2 B at 1.37–1.39 Å, 2 Cs at 3.74–4.06 Å
O ×8 at 0.7059 0.0834 0.8278; neighbours 2 B at 1.33–1.42 Å, 1 Cs at 3.19 Å
O ×8 at 0.8106 0.8277 0.2921; neighbours 2 B at 1.31–1.46 Å, 1 Cs at 3.52 Å
O ×8 at 0.8647 0.9531 0.1054; neighbours 2 B at 1.33–1.46 Å, 1 Cs at 3.58 Å
Volume 281.5 Å³ per formula unit, formation energy -1345 kcal/mol

---

Cs2B2S3O13
Space group P2_1/c (No. 14), 80 atoms in the conventional cell
Cell: a = 14.560 Å, b = 6.673 Å, c = 12.413 Å, β = 104.61 °
Cs ×4 at 0.6167 0.3333 0.2623; neighbours 12 O at 3.03–3.95 Å
Cs ×4 at 0.0106 0.7778 0.1392; neighbours 13 O at 3.01–4.04 Å
B ×4 at 0.2520 0.3608 0.9800; neighbours 4 O at 1.40–1.50 Å
B ×4 at 0.2583 0.4556 0.3744; neighbours 4 O at 1.39–1.50 Å
S ×4 at 0.1914 0.3162 0.1649; neighbours 4 O at 1.43–1.53 Å
S ×4 at 0.4167 0.2561 0.4575; neighbours 4 O at 1.42–1.54 Å
S ×4 at 0.1790 0.7401 0.9529; neighbours 4 O at 1.43–1.53 Å
O ×4 at 0.2129 0.1237 0.2150; neighbours 1 S at 1.43 Å, 2 Cs at 3.11–3.67 Å
O ×4 at 0.0981 0.3442 0.0938; neighbours 1 S at 1.43 Å, 3 Cs at 3.04–4.04 Å
O ×4 at 0.4866 0.1761 0.4074; neighbours 1 S at 1.42 Å, 2 Cs at 3.11–3.21 Å
O ×4 at 0.4476 0.3454 0.5653; neighbours 1 S at 1.43 Å, 2 Cs at 3.23–3.33 Å
O ×4 at 0.0902 0.8124 0.8859; neighbours 1 S at 1.43 Å, 3 Cs at 3.05–3.62 Å
O ×4 at 0.1948 0.7676 0.0702; neighbours 1 S at 1.43 Å, 2 Cs at 3.01 Å
O ×4 at 0.2167 0.1750 0.9361; neighbours 2 B at 1.39 Å, 1 Cs at 3.22 Å
O ×4 at 0.2666 0.3739 0.1036; neighbours 1 B at 1.50 Å, 1 S at 1.53 Å, 1 Cs at 3.69 Å
O ×4 at 0.1841 0.5197 0.9240; neighbours 1 B at 1.50 Å, 1 S at 1.52 Å, 2 Cs at 3.39–4.02 Å
O ×4 at 0.2618 0.8316 0.9145; neighbours 1 B at 1.50 Å, 1 S at 1.53 Å, 2 Cs at 3.33–3.95 Å
O ×4 at 0.2050 0.4782 0.2547; neighbours 1 B at 1.50 Å, 1 S at 1.53 Å, 3 Cs at 3.47–3.93 Å
O ×4 at 0.3576 0.4069 0.3743; neighbours 1 B at 1.48 Å, 1 S at 1.54 Å, 1 Cs at 3.38 Å
O ×4 at 0.3454 0.0877 0.4599; neighbours 1 B at 1.48 Å, 1 S at 1.54 Å, 1 Cs at 3.40 Å
Volume 291.8 Å³ per formula unit, formation energy -934 kcal/mol

---

Cs2B4SiO9
Space group C2 (No. 5), 32 atoms in the conventional cell
Cell: a = 9.273 Å, b = 10.033 Å, c = 6.633 Å, β = 134.12 °
Cs ×2 at 0.5000 0.9808 0.5000; neighbours 11 O at 3.07–4.03 Å
Cs ×2 at 0.5000 0.7579 0.0000; neighbours 14 O at 3.06–3.98 Å
Si ×2 at 0.0000 0.7427 0.0000; neighbours 4 O at 1.61–1.63 Å
B ×4 at 0.3304 0.5838 0.3912; neighbours 4 O at 1.44–1.51 Å
B ×4 at 0.0762 0.9426 0.8014; neighbours 3 O at 1.36–1.38 Å
O ×4 at 0.8430 0.6597 0.7124; neighbours 1 B at 1.45 Å, 1 Si at 1.61 Å, 3 Cs at 3.19–4.03 Å
O ×4 at 0.8698 0.8356 0.0273; neighbours 1 B at 1.38 Å, 1 Si at 1.63 Å, 2 Cs at 3.07–3.40 Å
O ×4 at 0.7725 0.9943 0.1649; neighbours 2 B at 1.36–1.49 Å, 3 Cs at 3.06–3.98 Å
O ×4 at 0.8866 0.9926 0.6182; neighbours 2 B at 1.36–1.51 Å, 3 Cs at 3.09–3.84 Å
O ×2 at 0.5000 0.6652 0.5000; neighbours 2 B at 1.44 Å, 3 Cs at 3.17–3.44 Å
Volume 221.5 Å³ per formula unit, formation energy -1033 kcal/mol

---

CsBSi2O6
Space group I4_1/acd (No. 142), 160 atoms in the conventional cell, origin choice 2
Cell: a = 13.002 Å, c = 12.830 Å
Cs ×16 at 0.6236 0.3736 0.8750; neighbours 14 O at 3.14–3.94 Å
Si ×32 at 0.5913 0.1150 0.6630; neighbours 4 O at 1.59–1.62 Å
B ×16 at 0.8349 0.5849 0.8750; neighbours 4 O at 1.46 Å
O ×32 at 0.6326 0.1488 0.9631; neighbours 1 B at 1.47 Å, 1 Si at 1.59 Å, 2 Cs at 3.14–3.53 Å
O ×32 at 0.1389 0.7187 0.1113; neighbours 2 Si at 1.62 Å, 3 Cs at 3.27–3.94 Å
O ×32 at 0.2743 0.6006 0.3524; neighbours 1 B at 1.46 Å, 1 Si at 1.60 Å, 2 Cs at 3.22–3.25 Å
Volume 135.6 Å³ per formula unit, formation energy -693 kcal/mol